Crystal structures of BaMg14Ga (calculated, from a machine-learned potential, ±2 kcal/mol)

a) Amm2, 390.7 Å³ per formula unit, relative energy 0.0 kcal/mol; a = 10.437 Å, b = 6.405 Å, c = 11.688 Å
   Ba: 2 Ga at 3.25 Å, 14 Mg at 3.30–4.27 Å
   Mg: 8 to 12 Mg at 3.06–3.46 Å, 0 to 1 Ga at 2.86–3.23 Å, 0 to 2 Ba at 3.30–4.27 Å
   Ga: 8 Mg at 2.86–3.23 Å, 2 Ba at 3.25 Å
b) P-6m2, 391.4 Å³ per formula unit, relative energy 9.6 kcal/mol; a = 6.571 Å, c = 10.468 Å
   Ba: 12 Mg at 3.29–3.41 Å
   Mg: 10 to 12 Mg at 3.08–3.45 Å, 0 to 2 Ba at 3.29–3.41 Å, 0 to 2 Ga at 3.08–3.29 Å
   Ga: 12 Mg at 3.08–3.29 Å